## Relaxed crystal structures (computed, from a machine-learned potential, ±0.04 eV/atom)

### NpClO10
Space group P2_1 (No. 4), 24 atoms in the conventional cell
Cell: a = 6.884 Å, b = 6.006 Å, c = 9.485 Å, β = 97.29 °
Np ×2 at 0.5135 0.9635 0.1552
Cl ×2 at 0.9744 0.9817 0.7596
O ×2 at 0.5073 0.1798 0.0101
O ×2 at 0.5201 0.7546 0.2939
O ×2 at 0.7764 0.9670 0.1743
O ×2 at 0.2541 0.9954 0.1528
O ×2 at 0.6640 0.3466 0.4453
O ×2 at 0.5287 0.2640 0.3702
O ×2 at 0.1683 0.9514 0.8240
O ×2 at 0.8374 0.9930 0.8573
O ×2 at 0.9593 0.1763 0.6627
O ×2 at 0.9188 0.8165 0.6473
Volume 194.5 Å³ per formula unit, formation energy -0.598 eV/atom

---

### ClO2
Space group Pbca (No. 61), 24 atoms in the conventional cell
Cell: a = 5.438 Å, b = 10.621 Å, c = 6.495 Å
Cl ×8 at 0.8261 0.6139 0.5106
O ×8 at 0.7812 0.4878 0.6006
O ×8 at 0.9207 0.7914 0.1549
Volume 46.9 Å³ per formula unit, formation energy 0.182 eV/atom

---

### Cl2O
Space group I4_1/amd (No. 141), 24 atoms in the conventional cell, origin choice 2
Cell: a = 7.652 Å, c = 9.181 Å
Cl ×16 at 0.5000 0.9339 0.1935
O ×8 at 0.5000 0.7500 0.0889
Volume 67.2 Å³ per formula unit, formation energy 0.134 eV/atom

---

### Cl2O7
Space group C2/c (No. 15), 36 atoms in the conventional cell
Cell: a = 13.612 Å, b = 4.528 Å, c = 8.606 Å, β = 111.95 °
Cl ×8 at 0.6114 0.9015 0.7716
O ×8 at 0.6810 0.1397 0.7954
O ×4 at 0.5000 0.9005 0.2500
O ×8 at 0.6291 0.2785 0.4122
O ×8 at 0.5858 0.2506 0.1196
Volume 123.0 Å³ per formula unit, formation energy 0.213 eV/atom

---

### ClO6
Space group P2_1/c (No. 14), 28 atoms in the conventional cell
Cell: a = 7.003 Å, b = 5.857 Å, c = 12.877 Å, β = 120.67 °
Cl ×4 at 0.7510 0.5945 0.2562
O ×4 at 0.5249 0.6420 0.2316
O ×4 at 0.8560 0.7927 0.2484
O ×4 at 0.8771 0.4713 0.3636
O ×4 at 0.3284 0.5512 0.8521
O ×4 at 0.5722 0.4857 0.4882
O ×4 at 0.9097 0.5184 0.9932
Volume 113.6 Å³ per formula unit, formation energy 0.284 eV/atom

---

### ClO3
Space group P1 (No. 1), 8 atoms in the conventional cell
Cell: a = 4.402 Å, b = 6.160 Å, c = 6.639 Å, α = 81.44 °, β = 74.21 °, γ = 73.58 °
Cl ×1 at 0.0002 0.6802 0.3794
Cl ×1 at 0.3011 0.1629 0.1124
O ×1 at 0.2554 0.5081 0.4890
O ×1 at 0.6467 0.0968 0.1593
O ×1 at 0.7395 0.6036 0.9522
O ×1 at 0.0342 0.0606 0.7021
O ×1 at 0.5188 0.6594 0.8647
O ×1 at 0.8007 0.1703 0.6375
Volume 82.8 Å³ per formula unit, formation energy 0.194 eV/atom